# Relaxed crystal structures (computed, from a machine-learned potential, ±0.05 eV/atom)

CaEuFeZrO6
Space group F-43m (No. 216), 40 atoms in the conventional cell
Cell: a = 7.951 Å
Ca ×4 at 0.5000 0.5000 0.5000; neighbours 12 O at 2.81 Å
Eu ×4 at 0.5000 0.5000 0.0000; neighbours 12 O at 2.81 Å
Zr ×4 at 0.2500 0.7500 0.2500; neighbours 6 O at 2.03 Å
Fe ×4 at 0.7500 0.2500 0.7500; neighbours 6 O at 1.95 Å
O ×24 at 0.9951 0.7500 0.2500; neighbours 1 Fe at 1.95 Å, 1 Zr at 2.03 Å, 2 Eu at 2.81 Å, 2 Ca at 2.81 Å
Volume 125.6 Å³ per formula unit, formation energy -2.882 eV/atom
Same arrangement of atoms: NaSrLaWO6, BaNdEuSbO6, BaNiNdBiO6, NaHfSnWO6

---

CaEuGaHfO6
Space group F-43m (No. 216), 40 atoms in the conventional cell
Cell: a = 7.863 Å
Ca ×4 at 0.5000 0.5000 0.5000; neighbours 12 O at 2.78 Å
Eu ×4 at 0.0000 0.0000 0.0000; neighbours 12 O at 2.78 Å
Hf ×4 at 0.7500 0.2500 0.2500; neighbours 6 O at 2.02 Å
Ga ×4 at 0.7500 0.7500 0.2500; neighbours 6 O at 1.92 Å
O ×24 at 0.4937 0.2500 0.2500; neighbours 1 Ga at 1.92 Å, 1 Hf at 2.02 Å, 2 Ca at 2.78 Å, 2 Eu at 2.78 Å
Volume 121.6 Å³ per formula unit, formation energy -3.097 eV/atom
Same arrangement of atoms: KCaInWO6, BaSrPrTiO6, KCaCeNbO6, BaCaZrNbO6

---

CaGdEuSbO6
Space group F-43m (No. 216), 40 atoms in the conventional cell
Cell: a = 8.296 Å
Ca ×4 at 0.0000 0.0000 0.0000; neighbours 12 O at 2.94 Å
Eu ×4 at 0.5000 0.5000 0.5000; neighbours 12 O at 2.94 Å
Gd ×4 at 0.2500 0.7500 0.7500; neighbours 6 O at 2.20 Å
Sb ×4 at 0.7500 0.7500 0.7500; neighbours 6 O at 1.95 Å
O ×24 at 0.5149 0.7500 0.7500; neighbours 1 Sb at 1.95 Å, 1 Gd at 2.20 Å, 2 Eu at 2.94 Å, 2 Ca at 2.94 Å
Volume 142.8 Å³ per formula unit, formation energy -2.843 eV/atom
Same arrangement of atoms: SrCaZnWO6, KSrCeNbO6, SrCoLaFeO6, BaNiNdBiO6

---

CaGdEuSbO6
Space group P-1 (No. 2), 20 atoms in the conventional cell
Cell: a = 5.711 Å, b = 5.856 Å, c = 8.169 Å, α = 89.83 °, β = 89.64 °, γ = 89.87 °
Ca ×2 at 0.5137 0.4536 0.7504; neighbours 8 O at 2.36–2.98 Å
Eu ×2 at 0.9902 0.9551 0.7508; neighbours 8 O at 2.48–2.90 Å
Gd ×1 at 0.0000 0.5000 0.0000; neighbours 6 O at 2.24–2.29 Å
Gd ×1 at 0.5000 0.0000 0.5000; neighbours 6 O at 2.26 Å
Sb ×1 at 0.5000 0.0000 0.0000; neighbours 6 O at 1.97–2.00 Å
Sb ×1 at 0.0000 0.5000 0.5000; neighbours 6 O at 1.98 Å
O ×2 at 0.2188 0.8123 0.0401; neighbours 1 Sb at 1.97 Å, 1 Gd at 2.24 Å, 2 Eu at 2.49–2.83 Å, 1 Ca at 2.77 Å
O ×2 at 0.2786 0.3124 0.4429; neighbours 1 Sb at 1.99 Å, 1 Gd at 2.27 Å, 2 Ca at 2.40–2.98 Å, 1 Eu at 2.71 Å
O ×2 at 0.3214 0.2823 0.0591; neighbours 1 Sb at 2.00 Å, 1 Gd at 2.29 Å, 2 Ca at 2.40–2.92 Å, 1 Eu at 2.73 Å
O ×2 at 0.1866 0.7757 0.4486; neighbours 1 Sb at 1.98 Å, 1 Gd at 2.26 Å, 2 Eu at 2.48–2.90 Å, 1 Ca at 2.71 Å
O ×2 at 0.4133 0.0512 0.7683; neighbours 1 Sb at 1.98 Å, 1 Gd at 2.26 Å, 1 Ca at 2.43 Å, 1 Eu at 2.49 Å
O ×2 at 0.1077 0.5226 0.7310; neighbours 1 Sb at 1.99 Å, 1 Gd at 2.28 Å, 1 Ca at 2.36 Å, 1 Eu at 2.62 Å
Volume 136.6 Å³ per formula unit, formation energy -2.975 eV/atom

---

Ca2Eu2In3Ge4
Space group C2/m (No. 12), 22 atoms in the conventional cell
Cell: a = 16.912 Å, b = 4.435 Å, c = 7.522 Å, β = 106.75 °
Ca ×4 at 0.0755 0.5000 0.8666; neighbours 6 Ge at 3.08–3.28 Å, 5 In at 3.38–3.58 Å, 1 Ca at 3.68 Å, 3 Eu at 3.78–4.02 Å
Eu ×4 at 0.3519 0.0000 0.5758; neighbours 5 Ge at 3.10–3.29 Å, 5 In at 3.51–3.54 Å, 3 Ca at 3.78–4.02 Å, 4 Eu at 3.98–4.43 Å
In ×2 at 0.0000 0.0000 0.5000; neighbours 4 Ge at 2.96–3.19 Å, 4 Ca at 3.48 Å, 4 Eu at 3.51 Å
In ×4 at 0.2118 0.0000 0.1259; neighbours 4 Ge at 2.75–2.86 Å, 3 Ca at 3.38–3.58 Å, 2 In at 3.40 Å, 3 Eu at 3.53 Å
Ge ×4 at 0.0537 0.0000 0.1580; neighbours 1 Ge at 2.54 Å, 2 In at 2.75–2.96 Å, 4 Ca at 3.08–3.21 Å, 2 Eu at 3.10 Å
Ge ×4 at 0.1897 0.0000 0.7348; neighbours 4 In at 2.79–3.19 Å, 3 Eu at 3.15–3.29 Å, 2 Ca at 3.28 Å
Volume 270.1 Å³ per formula unit, formation energy -0.567 eV/atom

---

CaEuHfNbO6
Space group F-43m (No. 216), 40 atoms in the conventional cell
Cell: a = 8.090 Å
Ca ×4 at 0.2500 0.7500 0.7500; neighbours 12 O at 2.86 Å
Eu ×4 at 0.7500 0.2500 0.2500; neighbours 12 O at 2.86 Å
Hf ×4 at 0.5000 0.0000 0.0000; neighbours 6 O at 2.05 Å
Nb ×4 at 0.0000 0.0000 0.0000; neighbours 6 O at 2.00 Å
O ×24 at 0.7529 0.0000 0.0000; neighbours 1 Nb at 2.00 Å, 1 Hf at 2.05 Å, 2 Eu at 2.86 Å, 2 Ca at 2.86 Å
Volume 132.4 Å³ per formula unit, formation energy -3.272 eV/atom
Same arrangement of atoms: BaEuCrSnO6, BaSrPrBiO6, KSrDyWO6, NaSrDyFeO6

---

CaEuHfZrO6
Space group F-43m (No. 216), 40 atoms in the conventional cell
Cell: a = 8.201 Å
Ca ×4 at 0.0000 0.5000 0.0000; neighbours 12 O at 2.90 Å
Eu ×4 at 0.0000 0.5000 0.5000; neighbours 12 O at 2.90 Å
Hf ×4 at 0.7500 0.7500 0.7500; neighbours 6 O at 2.05 Å
Zr ×4 at 0.2500 0.7500 0.7500; neighbours 6 O at 2.05 Å
O ×24 at 0.9995 0.7500 0.7500; neighbours 1 Hf at 2.05 Å, 1 Zr at 2.05 Å, 2 Eu at 2.90 Å, 2 Ca at 2.90 Å
Volume 137.9 Å³ per formula unit, formation energy -3.567 eV/atom
Same arrangement of atoms: SrSmFeSnO6, NaSmMnWO6, KLiBaZnF6, SrGdZrTiO6

---

CaEuInSbO6
Space group F-43m (No. 216), 40 atoms in the conventional cell
Cell: a = 8.055 Å
Ca ×4 at 0.7500 0.7500 0.2500; neighbours 12 O at 2.85 Å
Eu ×4 at 0.7500 0.7500 0.7500; neighbours 12 O at 2.85 Å
In ×4 at 0.5000 0.5000 0.5000; neighbours 6 O at 2.08 Å
Sb ×4 at 0.5000 0.5000 0.0000; neighbours 6 O at 1.94 Å
O ×24 at 0.7587 0.0000 0.0000; neighbours 1 Sb at 1.94 Å, 1 In at 2.08 Å, 2 Eu at 2.85 Å, 2 Ca at 2.85 Å
Volume 130.7 Å³ per formula unit, formation energy -2.408 eV/atom
Same arrangement of atoms: NaCaSnNbO6, NaSrSnNbO6, BaSrZnWO6, SrCaDyFeO6